# Mixtures of solids and their lowest-energy products at 0 K (calculated, machine-learned potential)

PbSe + PdSe: no products of lower energy found
ZrS2 + Cs2S: no products of lower energy found
BBr3 + 2 Rh -> RhB + RhBr3   -9 ± 3 kcal/mol
TbN + EuN: no products of lower energy found
Pm2O3 + Tc: no products of lower energy found
Ce2O3 + Eu2O3: no products of lower energy found